Relaxed crystal structures (computed, ±0.05 eV/atom)

### K2AgVS2
Space group C2/c (No. 15), 48 atoms in the conventional cell
Cell: a = 8.686 Å, b = 13.579 Å, c = 10.866 Å, β = 91.22 °
K ×4 at 0.0000 0.1637 0.2500
K ×4 at 0.0000 0.6575 0.2500
K ×8 at 0.2682 0.4089 0.2570
V ×4 at 0.0000 0.0000 0.0000
V ×4 at 0.2500 0.7500 0.0000
Ag ×4 at 0.0000 0.5000 0.0000
Ag ×4 at 0.7500 0.7500 0.0000
S ×8 at 0.9873 0.8204 0.0529
S ×8 at 0.7642 0.4299 0.9372
Volume 160.2 Å³ per formula unit, formation energy -0.554 eV/atom

---

### MgSi2
Space group P1 (No. 1), 12 atoms in the conventional cell
Cell: a = 3.680 Å, b = 5.283 Å, c = 12.029 Å, α = 98.06 °, β = 93.90 °, γ = 95.89 °
Mg ×1 at 0.7032 0.0291 0.0283
Mg ×1 at 0.0752 0.7379 0.8209
Mg ×1 at 0.1112 0.2040 0.6505
Mg ×1 at 0.4424 0.8325 0.4080
Si ×1 at 0.6500 0.5015 0.9648
Si ×1 at 0.2273 0.8890 0.1794
Si ×1 at 0.4990 0.2819 0.2917
Si ×1 at 0.5219 0.7933 0.6489
Si ×1 at 0.6764 0.6030 0.1696
Si ×1 at 0.1076 0.2598 0.8809
Si ×1 at 0.9699 0.6183 0.5444
Si ×1 at 0.0160 0.2499 0.4127
Volume 57.4 Å³ per formula unit, formation energy 0.129 eV/atom

---

### Ga2BiS4
Space group P4/nnc (No. 126), 28 atoms in the conventional cell, origin choice 2
Cell: a = 7.432 Å, c = 12.007 Å
Ga ×4 at 0.7500 0.2500 0.0000
Ga ×4 at 0.7500 0.2500 0.7500
Bi ×4 at 0.7500 0.7500 0.8808
S ×16 at 0.4198 0.9089 0.3747
Volume 165.8 Å³ per formula unit, formation energy -0.706 eV/atom
Same arrangement of atoms: Al2BiS4, Al2BiSe4, Ga2BiSe4

---

### TcB
Space group P6_3/mmc (No. 194), 4 atoms in the conventional cell
Cell: a = 3.001 Å, c = 5.295 Å
Tc ×2 at 0.6667 0.3333 0.7500
B ×2 at 0.0000 0.0000 0.0000
Volume 20.6 Å³ per formula unit, formation energy -0.105 eV/atom

---

### LiMn2B2O6
Space group P1 (No. 1), 66 atoms in the conventional cell
Cell: a = 5.140 Å, b = 11.382 Å, c = 13.483 Å, α = 112.86 °, β = 90.48 °, γ = 101.90 °
Li: neighbours 4 O at 1.85–2.18 Å
Mn: neighbours 5 O at 1.86–2.30 Å
B: neighbours 3 O at 1.32–1.44 Å
O: neighbours 1 B at 1.32–1.44 Å, 1 to 2 Mn at 1.86–2.30 Å, 0 to 1 Li at 1.85–2.18 Å
Volume 118.0 Å³ per formula unit, formation energy -2.374 eV/atom

---

### TmScHg2
Space group Fm-3m (No. 225), 16 atoms in the conventional cell
Cell: a = 7.094 Å
Tm ×4 at 0.0000 0.0000 0.0000
Sc ×4 at 0.0000 0.5000 0.0000
Hg ×8 at 0.7500 0.2500 0.7500
Volume 89.2 Å³ per formula unit, formation energy -0.597 eV/atom
Same arrangement of atoms: Mg2NdEr, Li2MgIn, NaAcTl2, Mg2LaYb

---

### La5Sn3C
Space group P6_3/mcm (No. 193), 18 atoms in the conventional cell
Cell: a = 9.420 Å, c = 6.921 Å
La ×4 at 0.3333 0.6667 0.0000
La ×6 at 0.7838 0.0000 0.7500
Sn ×6 at 0.4116 0.0000 0.7500
C ×2 at 0.0000 0.0000 0.0000
Volume 265.9 Å³ per formula unit, formation energy -0.732 eV/atom
Same arrangement of atoms: Mo5Ge3C, Tm5Ge3C, Lu5BSi3, Hf5Al3C

---

### Li4Co2MnO7
Space group P1 (No. 1), 28 atoms in the conventional cell
Cell: a = 2.826 Å, b = 9.504 Å, c = 9.541 Å, α = 115.22 °, β = 97.53 °, γ = 91.33 °
Li ×1 at 0.4050 0.9298 0.2512
Li ×1 at 0.0450 0.7840 0.6285
Li ×1 at 0.8056 0.6452 0.0771
Li ×1 at 0.5045 0.5014 0.5026
Li ×1 at 0.2084 0.3634 0.9196
Li ×1 at 0.9500 0.2128 0.3709
Li ×1 at 0.6169 0.0624 0.7529
Li ×1 at 0.0043 0.9988 0.5016
Mn ×1 at 0.2579 0.1487 0.0709
Mn ×1 at 0.7133 0.8524 0.9269
Co ×1 at 0.4303 0.7173 0.3611
Co ×1 at 0.1640 0.5675 0.7860
Co ×1 at 0.8443 0.4316 0.2135
Co ×1 at 0.5752 0.2804 0.6381
O ×1 at 0.7800 0.0497 0.1315
O ×1 at 0.5236 0.8752 0.5583
O ×1 at 0.2905 0.7462 0.9907
O ×1 at 0.9453 0.6051 0.4100
O ×1 at 0.6812 0.4664 0.8418
O ×1 at 0.3603 0.3257 0.2680
O ×1 at 0.1008 0.1929 0.7077
O ×1 at 0.9081 0.8068 0.2933
O ×1 at 0.6448 0.6693 0.7266
O ×1 at 0.3264 0.5303 0.1564
O ×1 at 0.0595 0.3919 0.5882
O ×1 at 0.7398 0.2488 0.0129
O ×1 at 0.4763 0.1221 0.4416
O ×1 at 0.1388 0.9740 0.8723
Volume 114.5 Å³ per formula unit, formation energy -1.853 eV/atom